# Relaxed crystal structures (computed, ±4 kJ/mol per atom)

### U3Te5
Space group Pnma (No. 62), 32 atoms in the conventional cell
Cell: a = 16.122 Å, b = 4.193 Å, c = 14.063 Å
U ×4 at 0.8818 0.7500 0.7486
U ×4 at 0.8624 0.7500 0.4313
U ×4 at 0.6274 0.7500 0.5905
Te ×4 at 0.0719 0.7500 0.4198
Te ×4 at 0.7852 0.7500 0.9518
Te ×4 at 0.7639 0.7500 0.2233
Te ×4 at 0.0256 0.7500 0.1092
Te ×4 at 0.0687 0.7500 0.7025
Volume 237.6 Å³ per formula unit, formation energy -865 kJ/mol

---

### U3Te5
Space group Pnma (No. 62), 32 atoms in the conventional cell
Cell: a = 13.281 Å, b = 8.846 Å, c = 8.340 Å
U ×8 at 0.1800 0.4971 0.0215
U ×4 at 0.0054 0.7500 0.5778
Te ×8 at 0.8993 0.9542 0.3332
Te ×4 at 0.1806 0.7500 0.3243
Te ×4 at 0.0007 0.7500 0.9606
Te ×4 at 0.7834 0.7500 0.6986
Volume 245.0 Å³ per formula unit, formation energy -834 kJ/mol

---

### U2Te5
Space group C2/m (No. 12), 28 atoms in the conventional cell
Cell: a = 34.537 Å, b = 4.196 Å, c = 6.095 Å, β = 95.53 °
U ×4 at 0.3509 0.5000 0.9174
U ×4 at 0.0558 0.5000 0.5301
Te ×4 at 0.1214 0.0000 0.5662
Te ×4 at 0.2011 0.5000 0.8784
Te ×4 at 0.2963 0.0000 0.6675
Te ×4 at 0.5000 0.5000 0.2505
Te ×4 at 0.4173 0.0000 0.9549
Volume 219.8 Å³ per formula unit, formation energy -631 kJ/mol

---

### UTe3
Space group P2_1/m (No. 11), 8 atoms in the conventional cell
Cell: a = 6.091 Å, b = 4.213 Å, c = 10.232 Å, β = 97.74 °
U ×2 at 0.2840 0.7500 0.6584
Te ×2 at 0.8924 0.7500 0.1557
Te ×2 at 0.2352 0.2500 0.4347
Te ×2 at 0.5565 0.2500 0.8338
Volume 130.1 Å³ per formula unit, formation energy -320 kJ/mol

---

### UTe3
Space group Cmcm (No. 63), 16 atoms in the conventional cell
Cell: a = 4.354 Å, b = 24.993 Å, c = 4.353 Å
U ×4 at 0.0000 0.1660 0.7500
Te ×4 at 0.5000 0.2045 0.2500
Te ×4 at 0.0000 0.0707 0.2500
Te ×4 at 0.0000 0.4290 0.2500
Volume 118.4 Å³ per formula unit, formation energy -327 kJ/mol

---

### YbUTe6
Space group Amm2 (No. 38), 16 atoms in the conventional cell
Cell: a = 4.310 Å, b = 4.307 Å, c = 25.133 Å
Yb ×2 at 0.0000 0.5000 0.3304
U ×2 at 0.5000 0.0000 0.1680
Te ×2 at 0.5000 0.5000 0.0720
Te ×2 at 0.0000 0.0000 0.4299
Te ×2 at 0.5000 0.0000 0.2937
Te ×2 at 0.0000 0.5000 0.2032
Te ×2 at 0.5000 0.5000 0.4307
Te ×2 at 0.0000 0.0000 0.0720
Volume 233.3 Å³ per formula unit, formation energy -674 kJ/mol